Crystal structures (computed, from a machine-learned potential, ±0.05 eV/atom)

### MgCuY2O4
Space group Pm (No. 6), 8 atoms in the conventional cell
Cell: a = 4.146 Å, b = 4.012 Å, c = 6.596 Å, β = 104.84 °
Y ×1 at 0.7457 0.5000 0.7329
Y ×1 at 0.4426 0.0000 0.1375
Mg ×1 at 0.1314 0.0000 0.5557
Cu ×1 at 0.9690 0.5000 0.2773
O ×1 at 0.0304 0.0000 0.8496
O ×1 at 0.5949 0.0000 0.4879
O ×1 at 0.5890 0.5000 0.0418
O ×1 at 0.1739 0.5000 0.5736
Volume 106.1 Å³ per formula unit, formation energy -2.733 eV/atom

---

### Mg14CuYO16
Space group P4/mmm (No. 123), 32 atoms in the conventional cell
Cell: a = 8.545 Å, c = 4.255 Å
Y ×1 at 0.5000 0.5000 0.0000
Mg ×2 at 0.0000 0.5000 0.0000
Mg ×4 at 0.7652 0.5000 0.5000
Mg ×4 at 0.7562 0.0000 0.5000
Mg ×4 at 0.7617 0.7617 0.0000
Cu ×1 at 0.0000 0.0000 0.0000
O ×4 at 0.5000 0.7575 0.0000
O ×4 at 0.0000 0.7351 0.0000
O ×4 at 0.7492 0.7492 0.5000
O ×1 at 0.5000 0.5000 0.5000
O ×2 at 0.0000 0.5000 0.5000
O ×1 at 0.0000 0.0000 0.5000
Volume 310.7 Å³ per formula unit, formation energy -2.979 eV/atom

---

### MgCuY2O4
Space group Amm2 (No. 38), 16 atoms in the conventional cell
Cell: a = 3.689 Å, b = 3.980 Å, c = 16.115 Å
Y ×2 at 0.0000 0.0000 0.1628
Y ×2 at 0.5000 0.5000 0.3017
Mg ×2 at 0.5000 0.5000 0.0283
Cu ×2 at 0.0000 0.5000 0.4602
O ×2 at 0.0000 0.0000 0.4957
O ×2 at 0.0000 0.5000 0.2206
O ×2 at 0.5000 0.0000 0.0785
O ×2 at 0.5000 0.0000 0.2540
Volume 118.3 Å³ per formula unit, formation energy -2.723 eV/atom

---

### MgCu4Y2O8
Space group P1 (No. 1), 15 atoms in the conventional cell
Cell: a = 5.346 Å, b = 5.737 Å, c = 6.044 Å, α = 95.92 °, β = 109.80 °, γ = 96.92 °
Y ×1 at 0.1800 0.0526 0.8260
Y ×1 at 0.8392 0.9371 0.1888
Mg ×1 at 0.2897 0.5904 0.1182
Cu ×1 at 0.5510 0.6360 0.6301
Cu ×1 at 0.5131 0.0289 0.4870
Cu ×1 at 0.7431 0.3778 0.9347
Cu ×1 at 0.0071 0.4971 0.5262
O ×1 at 0.5919 0.0554 0.8209
O ×1 at 0.6755 0.6133 0.3657
O ×1 at 0.3704 0.4695 0.8150
O ×1 at 0.4163 0.9425 0.1582
O ×1 at 0.2015 0.7800 0.4673
O ×1 at 0.0718 0.2769 0.1094
O ×1 at 0.8759 0.1730 0.5228
O ×1 at 0.9130 0.6899 0.8985
Volume 171.1 Å³ per formula unit, formation energy -2.029 eV/atom

---

### MgCu7Y8O20
Space group P1 (No. 1), 36 atoms in the conventional cell
Cell: a = 3.476 Å, b = 10.759 Å, c = 12.469 Å, α = 90.35 °, β = 90.08 °, γ = 90.27 °
Y ×1 at 0.2349 0.7091 0.6638
Y ×1 at 0.7770 0.2912 0.1631
Y ×1 at 0.7209 0.7885 0.1651
Y ×1 at 0.2633 0.2098 0.6582
Y ×1 at 0.2292 0.5406 0.9896
Y ×1 at 0.7759 0.4579 0.4927
Y ×1 at 0.7256 0.9571 0.4931
Y ×1 at 0.2654 0.0417 0.9969
Mg ×1 at 0.7522 0.2512 0.8739
Cu ×1 at 0.8443 0.9932 0.7777
Cu ×1 at 0.1612 0.0094 0.2774
Cu ×1 at 0.3386 0.5093 0.2761
Cu ×1 at 0.6705 0.4886 0.7740
Cu ×1 at 0.6682 0.7623 0.8788
Cu ×1 at 0.3414 0.2387 0.3775
Cu ×1 at 0.1576 0.7378 0.3800
O ×1 at 0.7765 0.9314 0.9230
O ×1 at 0.2268 0.0729 0.4273
O ×1 at 0.2782 0.5724 0.4256
O ×1 at 0.7312 0.4264 0.9222
O ×1 at 0.2281 0.9217 0.1396
O ×1 at 0.7677 0.0734 0.6410
O ×1 at 0.7389 0.5775 0.6374
O ×1 at 0.2739 0.4240 0.1364
O ×1 at 0.7327 0.6761 0.0164
O ×1 at 0.2713 0.3255 0.5136
O ×1 at 0.2269 0.8251 0.5178
O ×1 at 0.7622 0.1711 0.0199
O ×1 at 0.7353 0.8253 0.7303
O ×1 at 0.2785 0.1751 0.2294
O ×1 at 0.2157 0.6749 0.2307
O ×1 at 0.7633 0.3229 0.7203
O ×1 at 0.3422 0.6255 0.8269
O ×1 at 0.6703 0.3752 0.3269
O ×1 at 0.8318 0.8741 0.3290
O ×1 at 0.2225 0.1430 0.8332
Volume 466.3 Å³ per formula unit, formation energy -2.683 eV/atom

---

### MgCuPb
Space group F-43m (No. 216), 12 atoms in the conventional cell
Cell: a = 6.264 Å
Mg ×4 at 0.0000 0.5000 0.0000
Cu ×4 at 0.2500 0.2500 0.2500
Pb ×4 at 0.0000 0.5000 0.5000
Volume 61.5 Å³ per formula unit, formation energy -0.080 eV/atom

---

### MgPr2Cu2
Space group P4/mbm (No. 127), 10 atoms in the conventional cell
Cell: a = 7.818 Å, c = 3.788 Å
Pr ×4 at 0.6743 0.1743 0.5000
Mg ×2 at 0.0000 0.0000 0.0000
Cu ×4 at 0.1195 0.6195 0.0000
Volume 115.8 Å³ per formula unit, formation energy -0.195 eV/atom

---

### Mg2PtCu
Space group Amm2 (No. 38), 8 atoms in the conventional cell
Cell: a = 2.971 Å, b = 6.593 Å, c = 6.238 Å
Mg ×4 at 0.5000 0.2651 0.1242
Cu ×2 at 0.0000 0.5000 0.3960
Pt ×2 at 0.0000 0.5000 0.8554
Volume 61.1 Å³ per formula unit, formation energy -0.457 eV/atom

Crystal structures (±1.2 kcal/mol per atom)

MgPt2Cu
Space group I4/mmm (No. 139), 8 atoms in the conventional cell
Cell: a = 3.943 Å, c = 7.299 Å
Mg ×2 at 0.5000 0.5000 0.5000
Cu ×2 at 0.0000 0.0000 0.5000
Pt ×4 at 0.0000 0.5000 0.7500
Volume 56.7 Å³ per formula unit, formation energy -45 kcal/mol
Same arrangement of atoms: FeRh2Sb, Pd2AgIn, LiCuAu2, NiPt2Al

---

MgPtCu2
Space group I4/mmm (No. 139), 8 atoms in the conventional cell
Cell: a = 3.803 Å, c = 7.541 Å
Mg ×2 at 0.5000 0.5000 0.5000
Cu ×4 at 0.5000 0.0000 0.7500
Pt ×2 at 0.5000 0.5000 0.0000
Volume 54.5 Å³ per formula unit, formation energy -31 kcal/mol
Same arrangement of atoms: CdHgTl2, InPb2Bi, NaIn2Sn